## La4FeRu3As4O4 polymorphs (computed, machine-learned potential, ±10 kJ/mol)

A) P-4m2, 284.0 Å³ per formula unit, energy above the lowest 0.0 kJ/mol; a = 4.083 Å, c = 17.037 Å
   La: 4 O at 2.37 Å, 4 As at 3.37 Å, 0 to 2 Fe at 3.67 Å, 2 to 4 Ru at 3.67 Å
   Fe: 4 As at 2.41 Å, 4 Ru at 2.89 Å, 4 La at 3.67 Å
   As: 0 to 2 Fe at 2.41 Å, 2 to 4 Ru at 2.41 Å, 4 La at 3.37 Å
   Ru: 4 As at 2.41 Å, 0 to 4 Ru at 2.89 Å, 4 La at 3.67 Å, 0 to 4 Fe at 2.89 Å
   O: 4 La at 2.37 Å

B) P-42m, 283.6 Å³ per formula unit, energy above the lowest 0.2 kJ/mol; a = 5.773 Å, c = 8.508 Å
   La: 4 O at 2.37 Å, 4 As at 3.36–3.40 Å, 3 Ru at 3.67 Å, 1 Fe at 3.67 Å
   Fe: 4 As at 2.39 Å, 4 Ru at 2.89 Å, 4 La at 3.67 Å
   As: 1 Fe at 2.39 Å, 3 Ru at 2.41–2.44 Å, 4 La at 3.36–3.40 Å
   Ru: 4 As at 2.41–2.44 Å, 2 to 4 Ru at 2.89 Å, 4 La at 3.67 Å, 0 to 2 Fe at 2.89 Å
   O: 4 La at 2.37 Å

* * *

## Crystal structure (±1.2 kcal/mol per atom)

BaRu4As12
Space group Im-3 (No. 204), 34 atoms in the conventional cell
Cell: a = 8.529 Å
Ba ×2 at 0.5000 0.5000 0.5000; neighbours 12 As at 3.28 Å, 8 Ru at 3.69 Å
As ×24 at 0.3534 0.0000 0.1505; neighbours 2 Ru at 2.46 Å, 2 As at 2.50–2.57 Å, 1 Ba at 3.28 Å
Ru ×8 at 0.2500 0.2500 0.2500; neighbours 6 As at 2.46 Å, 2 Ba at 3.69 Å
Volume 310.2 Å³ per formula unit, formation energy −196 kcal/mol

* * *

## MnRuAs polymorphs (±7 meV/atom)

a) P-62m, 44.0 Å³ per formula unit, energy above the lowest 0 meV/atom
   Mn: 5 As at 2.63–2.68 Å, 6 Ru at 2.85–2.93 Å, 6 Mn at 3.42–3.62 Å
   As: 3 to 6 Ru at 2.45 Å, 3 to 6 Mn at 2.63–2.68 Å
   Ru: 4 As at 2.45 Å, 6 Mn at 2.85–2.93 Å, 4 Ru at 2.88–3.62 Å

b) Pm, 45.2 Å³ per formula unit, energy above the lowest 176 meV/atom
   Mn: 4 As at 2.62–2.98 Å, 4 to 6 Ru at 2.71–3.29 Å, 3 to 4 Mn at 2.74–3.02 Å
   As: 2 to 6 Ru at 2.42–2.53 Å, 3 to 6 Mn at 2.62–2.98 Å
   Ru: 3 to 5 As at 2.42–2.53 Å, 4 to 6 Mn at 2.71–3.29 Å, 4 Ru at 3.02–3.25 Å

* * *

## Crystal structures (±5 kJ/mol per atom)

### Ti8Ru18Ni3B8
Space group P4/mbm (No. 127), 74 atoms in the conventional cell
Cell: a = 17.385 Å, c = 2.965 Å
Ti ×8 at 0.5368 0.6888 0.0000; neighbours 3 B at 2.59–2.86 Å, 10 Ru at 2.75–2.88 Å, 3 Ti at 2.96–3.37 Å, 1 Ni at 3.34 Å
Ti ×4 at 0.3045 0.8045 0.0000; neighbours 10 Ru at 2.65–3.15 Å, 4 B at 2.71–2.81 Å, 3 Ti at 2.96–3.26 Å
Ti ×4 at 0.6720 0.8280 0.0000; neighbours 8 Ru at 2.54–2.55 Å, 5 Ti at 2.96–3.37 Å, 1 Ni at 3.02 Å
Ni ×4 at 0.5492 0.9508 0.0000; neighbours 3 Ni at 2.42–2.96 Å, 2 B at 2.49 Å, 8 Ru at 2.57–2.78 Å, 1 Ti at 3.02 Å
Ni ×2 at 0.5000 0.5000 0.0000; neighbours 8 Ru at 2.52 Å, 2 Ni at 2.96 Å, 4 Ti at 3.34 Å
B ×8 at 0.4633 0.8363 0.0000; neighbours 6 Ru at 2.15–2.20 Å, 1 Ni at 2.49 Å, 2 Ti at 2.81–2.86 Å
B ×8 at 0.3810 0.6688 0.0000; neighbours 6 Ru at 2.15–2.20 Å, 3 Ti at 2.59–2.73 Å
Ru ×4 at 0.4177 0.9177 0.5000; neighbours 4 B at 2.20 Å, 4 Ni at 2.78 Å, 6 Ru at 2.79–2.96 Å, 2 Ti at 3.15 Å
Ru ×8 at 0.4326 0.5961 0.5000; neighbours 2 B at 2.15 Å, 2 Ni at 2.52 Å, 6 Ru at 2.75–2.96 Å, 4 Ti at 2.78–2.84 Å
Ru ×8 at 0.4205 0.7536 0.5000; neighbours 4 B at 2.19 Å, 6 Ru at 2.65–2.96 Å, 4 Ti at 2.65–2.75 Å
Ru ×8 at 0.5524 0.8302 0.5000; neighbours 2 B at 2.15 Å, 4 Ti at 2.55–2.88 Å, 2 Ni at 2.57 Å, 6 Ru at 2.65–2.96 Å
Ru ×8 at 0.2906 0.6687 0.5000; neighbours 2 B at 2.16 Å, 6 Ti at 2.54–2.80 Å, 6 Ru at 2.70–3.00 Å
Volume 448.0 Å³ per formula unit, formation energy -1612 kJ/mol

### CoPO4
Space group Pc (No. 7), 24 atoms in the conventional cell
Cell: a = 7.483 Å, b = 5.065 Å, c = 8.520 Å, β = 107.21 °
Co ×2 at 0.0157 0.9365 0.8994; neighbours 4 O at 1.79–1.99 Å
Co ×2 at 0.5525 0.2195 0.7619; neighbours 5 O at 1.80–2.12 Å
P ×2 at 0.7504 0.7028 0.9759; neighbours 4 O at 1.50–1.58 Å
P ×2 at 0.2536 0.7447 0.6857; neighbours 4 O at 1.48–1.55 Å
O ×2 at 0.1431 0.2177 0.0023; neighbours 1 P at 1.55 Å, 1 Co at 1.79 Å
O ×2 at 0.7274 0.4143 0.9180; neighbours 1 P at 1.54 Å, 1 Co at 1.85 Å
O ×2 at 0.1094 0.7107 0.7823; neighbours 1 P at 1.55 Å, 1 Co at 1.79 Å
O ×2 at 0.7393 0.8963 0.8280; neighbours 1 P at 1.58 Å, 2 Co at 1.99–2.12 Å
O ×2 at 0.3580 0.0020 0.7503; neighbours 1 P at 1.54 Å, 1 Co at 1.80 Å
O ×2 at 0.3826 0.5173 0.7020; neighbours 1 P at 1.48 Å, 1 Co at 1.94 Å
O ×2 at 0.6077 0.2215 0.5597; neighbours 1 P at 1.50 Å, 1 Co at 1.89 Å
O ×2 at 0.9565 0.2500 0.5772; neighbours 1 P at 1.55 Å, 1 Co at 1.94 Å
Volume 77.1 Å³ per formula unit, formation energy -1063 kJ/mol

### SrCrO3
Space group P1 (No. 1), 70 atoms in the conventional cell
Cell: a = 5.435 Å, b = 5.439 Å, c = 31.452 Å, α = 89.88 °, β = 89.76 °, γ = 60.21 °
Sr: neighbours 12 O at 2.57–2.99 Å
Cr: neighbours 6 O at 1.81–1.96 Å, 0 to 1 Cr at 2.48–2.52 Å
O: neighbours 2 Cr at 1.81–1.96 Å, 4 Sr at 2.57–2.99 Å
Volume 57.6 Å³ per formula unit, formation energy -1264 kJ/mol

### VN2TeO8
Space group P1 (No. 1), 48 atoms in the conventional cell
Cell: a = 7.548 Å, b = 7.938 Å, c = 15.252 Å, α = 98.08 °, β = 94.92 °, γ = 117.88 °
V ×1 at 0.7206 0.8934 0.4338; neighbours 5 O at 1.56–2.60 Å
V ×1 at 0.5406 0.5657 0.5814; neighbours 5 O at 1.56–2.67 Å
V ×1 at 0.7496 0.5655 0.9193; neighbours 5 O at 1.56–2.58 Å
V ×1 at 0.0493 0.0260 0.0675; neighbours 5 O at 1.56–2.69 Å
Te ×1 at 0.8987 0.5844 0.4808; neighbours 5 O at 1.77–1.99 Å
Te ×1 at 0.3535 0.8669 0.5298; neighbours 5 O at 1.77–1.99 Å
Te ×1 at 0.6132 0.9202 0.9662; neighbours 5 O at 1.77–1.98 Å
Te ×1 at 0.1934 0.6756 0.0103; neighbours 5 O at 1.77–1.98 Å
N ×1 at 0.0822 0.2374 0.5365; neighbours 1 N at 1.24 Å, 1 O at 1.37 Å
N ×1 at 0.1825 0.2144 0.4805; neighbours 1 N at 1.24 Å, 1 O at 1.37 Å
N ×1 at 0.4717 0.3112 0.0200; neighbours 1 N at 1.24 Å, 1 O at 1.37 Å
N ×1 at 0.3247 0.2978 0.9706; neighbours 1 N at 1.24 Å, 1 O at 1.36 Å
N ×1 at 0.6284 0.1669 0.2311; neighbours 2 O at 1.19 Å
N ×1 at 0.2445 0.8629 0.7624; neighbours 2 O at 1.19 Å
N ×1 at 0.8443 0.1427 0.7302; neighbours 2 O at 1.19 Å
N ×1 at 0.0991 0.6654 0.2508; neighbours 2 O at 1.19 Å
O ×1 at 0.8020 0.0148 0.0743; neighbours 1 V at 1.84 Å, 1 Te at 1.89 Å
O ×1 at 0.9860 0.5549 0.9085; neighbours 1 V at 1.85 Å, 1 Te at 1.88 Å
O ×1 at 0.7941 0.5828 0.5886; neighbours 1 V at 1.85 Å, 1 Te at 1.88 Å
O ×1 at 0.4728 0.8903 0.4258; neighbours 1 V at 1.85 Å, 1 Te at 1.88 Å
O ×1 at 0.5504 0.7945 0.5728; neighbours 2 V at 1.81–2.60 Å, 1 Te at 1.93 Å
O ×1 at 0.7059 0.6596 0.4354; neighbours 2 V at 1.81–2.67 Å, 1 Te at 1.93 Å
O ×1 at 0.0340 0.7890 0.0544; neighbours 2 V at 1.81–2.58 Å, 1 Te at 1.92 Å
O ×1 at 0.7666 0.8019 0.9205; neighbours 2 V at 1.82–2.69 Å, 1 Te at 1.92 Å
O ×1 at 0.9883 0.7342 0.2536; neighbours 1 N at 1.19 Å
O ×1 at 0.9010 0.0272 0.7390; neighbours 1 N at 1.20 Å
O ×1 at 0.3630 0.8095 0.7441; neighbours 1 N at 1.19 Å
O ×1 at 0.6668 0.3182 0.2102; neighbours 1 N at 1.19 Å
O ×1 at 0.6444 0.4755 0.0140; neighbours 1 N at 1.37 Å, 1 V at 1.78 Å
O ×1 at 0.1525 0.1344 0.9768; neighbours 1 N at 1.36 Å, 1 V at 1.78 Å
O ×1 at 0.9021 0.0691 0.5280; neighbours 1 N at 1.37 Å, 1 V at 1.79 Å
O ×1 at 0.3622 0.3825 0.4891; neighbours 1 N at 1.37 Å, 1 V at 1.78 Å
O ×1 at 0.4197 0.9346 0.0430; neighbours 2 Te at 1.92–1.98 Å
O ×1 at 0.3808 0.6652 0.9290; neighbours 2 Te at 1.92–1.98 Å
O ×1 at 0.1529 0.6270 0.5539; neighbours 2 Te at 1.91–1.99 Å
O ×1 at 0.1007 0.8198 0.4535; neighbours 2 Te at 1.91–1.99 Å
O ×1 at 0.8032 0.9623 0.3475; neighbours 1 V at 1.56 Å
O ×1 at 0.4639 0.5059 0.6701; neighbours 1 V at 1.56 Å
O ×1 at 0.5946 0.4175 0.8346; neighbours 1 V at 1.56 Å
O ×1 at 0.1952 0.1612 0.1568; neighbours 1 V at 1.56 Å
O ×1 at 0.8119 0.3493 0.4158; neighbours 1 Te at 1.77 Å
O ×1 at 0.4223 0.0901 0.6024; neighbours 1 Te at 1.77 Å
O ×1 at 0.6513 0.1014 0.9032; neighbours 1 Te at 1.77 Å
O ×1 at 0.1834 0.5160 0.0820; neighbours 1 Te at 1.77 Å
O ×1 at 0.4798 0.0405 0.2497; neighbours 1 N at 1.19 Å
O ×1 at 0.1926 0.9000 0.8311; neighbours 1 N at 1.19 Å
O ×1 at 0.9298 0.3115 0.7278; neighbours 1 N at 1.19 Å
O ×1 at 0.1293 0.5628 0.2932; neighbours 1 N at 1.19 Å
Volume 196.9 Å³ per formula unit, formation energy -862 kJ/mol

* * *

## Ti9E2Ru18B8 (P4/mbm), E = Mn, Fe, Co, Ni and Cu (±0.05 eV per atom)

Ti9Mn2Ru18B8: a 17.512 Å; c 2.972 Å; volume per formula unit 455.7 Å³; shortest distance from E 2.49 Å; formation energy from the elements -20.34 eV per formula unit. Ti9Fe2Ru18B8: a 17.481 Å; c 2.973 Å; volume per formula unit 454.2 Å³; shortest distance from E 2.43 Å; formation energy from the elements -19.46 eV per formula unit. Ti9Co2Ru18B8: a 17.463 Å; c 2.969 Å; volume per formula unit 452.7 Å³; shortest distance from E 2.38 Å; formation energy from the elements -18.86 eV per formula unit. Ti9Ni2Ru18B8: a 17.446 Å; c 2.972 Å; volume per formula unit 452.2 Å³; shortest distance from E 2.44 Å; formation energy from the elements -18.70 eV per formula unit. Ti9Cu2Ru18B8: a 17.470 Å; c 2.973 Å; volume per formula unit 453.6 Å³; shortest distance from E 2.44 Å; formation energy from the elements -18.19 eV per formula unit.

* * *

## LRuB2 (Pnma), L = Tb, Dy, Ho, Er, Tm and Lu (±0.05 eV/atom)

- TbRuB2: a 5.890 Å, b 5.301 Å, c 6.337 Å, formation energy from the elements -0.599 eV/atom
- DyRuB2: a 5.871 Å, b 5.282 Å, c 6.319 Å, formation energy from the elements -0.622 eV/atom
- HoRuB2: a 5.854 Å, b 5.268 Å, c 6.303 Å, formation energy from the elements -0.640 eV/atom
- ErRuB2: a 5.835 Å, b 5.254 Å, c 6.288 Å, formation energy from the elements -0.654 eV/atom
- TmRuB2: a 5.815 Å, b 5.240 Å, c 6.278 Å, formation energy from the elements -0.654 eV/atom
- LuRuB2: a 5.776 Å, b 5.225 Å, c 6.256 Å, formation energy from the elements -0.665 eV/atom

* * *

## Ba3CaRu2O9 polymorphs (±7 meV/atom)

A) P6_3/mmc, 217.3 Å³ per formula unit, relative energy 0 meV/atom; a = 5.867 Å, c = 14.584 Å
   Ba (0.667, 0.333, 0.903): 12 O at 2.89–3.17 Å
   Ba (0.000, 0.000, 0.250): 12 O at 2.94 Å
   Ca (0.000, 0.000, 0.500): 6 O at 2.23 Å
   Ru (0.333, 0.667, 0.842): 6 O at 1.87–2.04 Å, 1 Ru at 2.68 Å
   O (0.646, 0.823, 0.910): 1 Ru at 1.87 Å, 1 Ca at 2.23 Å, 4 Ba at 2.94–3.17 Å
   O (0.485, 0.970, 0.750): 2 Ru at 2.04 Å, 4 Ba at 2.89–2.94 Å
B) P-3m1, 207.1 Å³ per formula unit, relative energy 1 meV/atom; a = 5.787 Å, c = 7.139 Å
   Ba (0.667, 0.333, 0.327): 12 O at 2.87–3.00 Å
   Ba (0.000, 0.000, 0.000): 12 O at 2.87–2.89 Å
   Ca (0.000, 0.000, 0.500): 6 O at 2.23 Å
   Ru (0.333, 0.667, 0.163): 6 O at 1.88–2.04 Å
   O (0.821, 0.179, 0.687): 1 Ru at 1.88 Å, 1 Ca at 2.23 Å, 4 Ba at 2.87–3.00 Å
   O (0.500, 0.000, 0.000): 2 Ru at 2.04 Å, 4 Ba at 2.87–2.89 Å

* * *

## NaBa3Ru2O9 polymorphs (±10 kJ/mol)

a) Amm2, 212.0 Å³ per formula unit, energy above the lowest 0.3 kJ/mol; a = 14.362 Å, b = 11.678 Å, c = 20.226 Å
   Ba: 12 O at 2.83–3.21 Å
   Na: 6 O at 2.19–2.23 Å
   Ru: 6 O at 1.80–2.05 Å, 0 to 1 Ru at 2.67–2.71 Å
   O: 1 to 2 Ru at 1.80–2.05 Å, 0 to 1 Na at 2.19–2.23 Å, 4 Ba at 2.83–3.21 Å
b) P6_3/mmc, 211.7 Å³ per formula unit, energy above the lowest 1.2 kJ/mol; a = 5.832 Å, c = 14.373 Å
   Ba: 12 O at 2.92–3.06 Å
   Na: 6 O at 2.20 Å
   Ru: 6 O at 1.84–2.04 Å, 1 Ru at 2.72 Å
   O: 1 to 2 Ru at 1.84–2.04 Å, 0 to 1 Na at 2.20 Å, 4 Ba at 2.92–3.06 Å
c) Pm, 212.2 Å³ per formula unit, energy above the lowest 0.0 kJ/mol; a = 11.680 Å, b = 14.366 Å, c = 11.681 Å, β = 120.0 °
   Ba: 12 O at 2.80–3.25 Å
   Na: 6 O at 2.18–2.24 Å
   Ru: 6 O at 1.80–2.06 Å, 0 to 1 Ru at 2.66–2.70 Å
   O: 1 to 2 Ru at 1.80–2.06 Å, 0 to 1 Na at 2.18–2.24 Å, 4 Ba at 2.80–3.25 Å